Crystal structure (computed, ±3 kJ/mol per atom)

Na2GaNb3Si4S2O24
Space group P1 (No. 1), 108 atoms in the conventional cell
Cell: a = 8.684 Å, b = 8.715 Å, c = 22.105 Å, α = 89.82 °, β = 88.89 °, γ = 60.22 °
Na: neighbours 6 to 7 O at 2.24–2.95 Å
Nb: neighbours 6 O at 1.81–2.26 Å
Ga: neighbours 5 to 6 O at 1.81–2.26 Å
Si: neighbours 4 O at 1.56–1.69 Å
S: neighbours 4 O at 1.43–1.51 Å
O: neighbours 0 to 1 Si at 1.56–1.69 Å, 0 to 1 Nb at 1.81–2.26 Å, 0 to 1 S at 1.43–1.51 Å, 0 to 1 Ga at 1.81–2.26 Å, 0 to 1 Na at 2.24–2.95 Å
Volume 483.9 Å³ per formula unit, formation energy −8842 kJ/mol

---

Crystal structures (±0.05 eV/atom)

### LuTc2Re
Space group Fm-3m (No. 225), 16 atoms in the conventional cell
Cell: a = 6.337 Å
Lu ×4 at 0.0000 0.0000 0.0000
Re ×4 at 0.0000 0.0000 0.5000
Tc ×8 at 0.2500 0.2500 0.2500
Volume 63.6 Å³ per formula unit, formation energy -0.023 eV/atom

### Mg2PtAu
Space group Fm-3m (No. 225), 16 atoms in the conventional cell
Cell: a = 6.365 Å
Mg ×8 at 0.7500 0.2500 0.7500
Pt ×4 at 0.0000 0.0000 0.0000
Au ×4 at 0.5000 0.0000 0.0000
Volume 64.5 Å³ per formula unit, formation energy -0.644 eV/atom